Relaxed crystal structures (computed, ±0.05 eV per atom)

### Sr3Ni2N4
Space group Pnna (No. 52), 36 atoms in the conventional cell
Cell: a = 5.850 Å, b = 9.964 Å, c = 9.290 Å
Sr ×8 at 0.6054 0.1561 0.4135; neighbours 6 N at 2.45–3.19 Å
Sr ×4 at 0.7500 0.5000 0.4018; neighbours 6 N at 2.64–2.74 Å
Ni ×4 at 0.7500 0.5000 0.7328; neighbours 4 N at 1.88–1.93 Å
Ni ×4 at 0.6493 0.2500 0.7500; neighbours 4 N at 1.93–1.99 Å
N ×8 at 0.8660 0.3539 0.6279; neighbours 2 Ni at 1.88–1.99 Å, 5 Sr at 2.45–3.19 Å
N ×8 at 0.5006 0.4079 0.8265; neighbours 2 Ni at 1.93 Å, 4 Sr at 2.53–2.74 Å
Volume 135.4 Å³ per formula unit, formation energy −2.34 eV per formula unit

### Ni4TiN4
Space group P-1 (No. 2), 18 atoms in the conventional cell
Cell: a = 5.394 Å, b = 5.432 Å, c = 7.507 Å, α = 69.96 °, β = 83.78 °, γ = 62.27 °
Ti ×2 at 0.7308 0.8036 0.7787; neighbours 4 N at 1.92–2.00 Å
Ni ×2 at 0.6835 0.6230 0.1881; neighbours 4 N at 1.86–2.09 Å
Ni ×2 at 0.7963 0.2002 0.9302; neighbours 3 N at 1.87 Å, 1 Ni at 2.27 Å
Ni ×2 at 0.7534 0.4736 0.5528; neighbours 3 N at 1.86–1.90 Å
Ni ×2 at 0.2246 0.9520 0.6186; neighbours 4 N at 1.91–2.02 Å
N ×2 at 0.0261 0.7416 0.6027; neighbours 4 Ni at 1.87–2.09 Å, 1 Ti at 1.94 Å
N ×2 at 0.8710 0.8040 0.0141; neighbours 3 Ni at 1.86–1.87 Å, 1 Ti at 2.00 Å
N ×2 at 0.5534 0.5704 0.7635; neighbours 4 Ni at 1.87–2.02 Å, 1 Ti at 1.95 Å
N ×2 at 0.5829 0.8381 0.3632; neighbours 3 Ni at 1.86–1.92 Å, 1 Ti at 1.92 Å
Volume 91.3 Å³ per formula unit, formation energy −0.20 eV per formula unit

### Ni4VN4
Space group P-1 (No. 2), 18 atoms in the conventional cell
Cell: a = 4.831 Å, b = 5.136 Å, c = 7.718 Å, α = 82.20 °, β = 83.85 °, γ = 78.68 °
V ×2 at 0.7280 0.8664 0.7495; neighbours 4 N at 1.81–1.90 Å, 1 Ni at 2.55 Å
Ni ×2 at 0.6519 0.6658 0.1522; neighbours 3 N at 1.82–1.92 Å
Ni ×2 at 0.7714 0.1910 0.0574; neighbours 3 N at 1.88–1.90 Å
Ni ×2 at 0.7560 0.4464 0.6010; neighbours 4 N at 1.92–1.99 Å, 1 V at 2.55 Å
Ni ×2 at 0.2537 0.9555 0.5974; neighbours 5 N at 1.99–2.16 Å
N ×2 at 0.9660 0.7479 0.5531; neighbours 1 V at 1.90 Å, 4 Ni at 1.92–1.99 Å
N ×2 at 0.8323 0.8537 0.9738; neighbours 3 Ni at 1.82–1.89 Å, 1 V at 1.84 Å
N ×2 at 0.4608 0.6568 0.7533; neighbours 1 V at 1.83 Å, 4 Ni at 1.87–1.99 Å
N ×2 at 0.4714 0.8266 0.3555; neighbours 1 V at 1.81 Å, 4 Ni at 1.92–2.16 Å
Volume 92.7 Å³ per formula unit, formation energy 0.67 eV per formula unit

### Ni2VN3
Space group Cmcm (No. 63), 24 atoms in the conventional cell
Cell: a = 9.328 Å, b = 6.176 Å, c = 4.024 Å
V ×4 at 0.5000 0.1794 0.7500; neighbours 5 N at 1.84–2.03 Å
Ni ×8 at 0.1508 0.1492 0.7500; neighbours 5 N at 1.93–2.03 Å
N ×8 at 0.1689 0.1668 0.2500; neighbours 1 V at 1.84 Å, 4 Ni at 1.96–2.03 Å
N ×4 at 0.5000 0.1369 0.2500; neighbours 2 Ni at 1.93 Å, 3 V at 1.95–2.03 Å
Volume 58.0 Å³ per formula unit, formation energy −0.32 eV per formula unit

### NiV2N2
Space group I4/mmm (No. 139), 10 atoms in the conventional cell
Cell: a = 2.867 Å, c = 11.605 Å
V ×4 at 0.5000 0.5000 0.1662; neighbours 5 N at 2.01–2.03 Å, 8 V at 2.81–2.87 Å
Ni ×2 at 0.0000 0.0000 0.0000; neighbours 2 N at 1.86 Å
N ×4 at 0.0000 0.0000 0.1603; neighbours 1 Ni at 1.86 Å, 5 V at 2.01–2.03 Å
Volume 47.7 Å³ per formula unit, formation energy −4.01 eV per formula unit

### Ni3Y2N4
Space group C2/c (No. 15), 36 atoms in the conventional cell
Cell: a = 8.431 Å, b = 7.774 Å, c = 7.347 Å, β = 104.01 °
Y ×8 at 0.3525 0.1197 0.3702; neighbours 5 N at 2.25–2.47 Å
Ni ×8 at 0.6226 0.6276 0.9937; neighbours 4 N at 1.90–1.98 Å
Ni ×4 at 0.5000 0.6101 0.2500; neighbours 2 N at 1.83 Å
N ×8 at 0.6081 0.6168 0.4987; neighbours 3 Ni at 1.83–1.96 Å, 2 Y at 2.25–2.47 Å
N ×8 at 0.3639 0.1276 0.0498; neighbours 2 Ni at 1.94–1.98 Å, 3 Y at 2.32–2.38 Å
Volume 116.8 Å³ per formula unit, formation energy −5.21 eV per formula unit

### ZnNi3N
Space group Pm-3m (No. 221), 5 atoms in the conventional cell
Cell: a = 3.751 Å
Zn ×1 at 0.0000 0.0000 0.0000; neighbours 12 Ni at 2.65 Å
Ni ×3 at 0.0000 0.5000 0.5000; neighbours 2 N at 1.88 Å, 8 Ni at 2.65 Å, 4 Zn at 2.65 Å
N ×1 at 0.5000 0.5000 0.5000; neighbours 6 Ni at 1.88 Å
Volume 52.8 Å³ per formula unit, formation energy −0.94 eV per formula unit

### ZnNi5N4
Space group Pmmn (No. 59), 20 atoms in the conventional cell, origin choice 2
Cell: a = 5.659 Å, b = 8.908 Å, c = 4.189 Å
Zn ×2 at 0.7500 0.7500 0.2884; neighbours 2 N at 1.95 Å
Ni ×8 at 0.9800 0.5927 0.7016; neighbours 3 N at 1.83–1.93 Å
Ni ×2 at 0.2500 0.7500 0.2879; neighbours 4 N at 1.88–1.92 Å
N ×4 at 0.4910 0.7500 0.9796; neighbours 3 Ni at 1.83–1.88 Å, 1 Zn at 1.95 Å
N ×4 at 0.2500 0.5466 0.4386; neighbours 5 Ni at 1.89–1.93 Å
Volume 105.6 Å³ per formula unit, formation energy 3.49 eV per formula unit